## Relaxed crystal structures (calculated, from a machine-learned potential, ±1.2 kcal/mol per atom)

### CsCuBi2S4
Space group Cmc2_1 (No. 36), 32 atoms in the conventional cell
Cell: a = 4.046 Å, b = 14.201 Å, c = 14.618 Å
Cs ×4 at 0.5000 0.3923 0.5008; neighbours 9 S at 3.41–4.36 Å
Cu ×4 at 0.5000 0.3449 0.9891; neighbours 4 S at 2.28–2.69 Å
Bi ×4 at 0.5000 0.1198 0.6869; neighbours 6 S at 2.58–3.13 Å
Bi ×4 at 0.0000 0.3517 0.7943; neighbours 6 S at 2.58–3.32 Å
S ×4 at 0.0000 0.0052 0.2347; neighbours 4 Bi at 2.78–3.00 Å, 2 Cs at 3.72–4.21 Å
S ×4 at 0.0000 0.2538 0.3623; neighbours 1 Cu at 2.32 Å, 3 Bi at 2.71–3.13 Å, 2 Cs at 3.47 Å
S ×4 at 0.0000 0.2581 0.6432; neighbours 3 Bi at 2.58–2.89 Å, 1 Cu at 2.69 Å, 2 Cs at 3.47 Å
S ×4 at 0.5000 0.0856 0.5133; neighbours 2 Cu at 2.28 Å, 2 Bi at 2.58–3.32 Å, 3 Cs at 3.41–4.36 Å
Volume 210.0 Å³ per formula unit, formation energy -107 kcal/mol

### NaMg6Cr
Space group Amm2 (No. 38), 16 atoms in the conventional cell
Cell: a = 5.096 Å, b = 6.531 Å, c = 10.851 Å
Na ×2 at 0.5000 0.5000 0.3386; neighbours 10 Mg at 3.15–3.19 Å, 2 Cr at 3.27 Å
Mg ×4 at 0.5000 0.7493 0.0868; neighbours 8 Mg at 3.13–3.27 Å, 2 Na at 3.15–3.18 Å, 2 Cr at 3.17 Å
Mg ×4 at 0.0000 0.7369 0.9117; neighbours 8 Mg at 3.08–3.44 Å, 2 Cr at 3.09 Å, 2 Na at 3.17 Å
Mg ×2 at 0.0000 0.5000 0.1614; neighbours 10 Mg at 3.12–3.27 Å, 2 Na at 3.19 Å
Mg ×2 at 0.0000 0.5000 0.6666; neighbours 10 Mg at 3.08–3.27 Å, 2 Cr at 3.14 Å
Cr ×2 at 0.5000 0.5000 0.8364; neighbours 10 Mg at 3.09–3.17 Å, 2 Na at 3.27 Å
Volume 180.6 Å³ per formula unit, formation energy 37 kcal/mol

### Na3DyCl6
Space group Fm-3m (No. 225), 40 atoms in the conventional cell
Cell: a = 10.472 Å
Na ×8 at 0.7500 0.7500 0.7500
Na ×4 at 0.0000 0.0000 0.5000; neighbours 6 Cl at 2.64 Å
Dy ×4 at 0.5000 0.0000 0.5000; neighbours 6 Cl at 2.60 Å
Cl ×24 at 0.7481 0.0000 0.5000; neighbours 1 Dy at 2.60 Å, 1 Na at 2.64 Å
Volume 287.1 Å³ per formula unit, formation energy -502 kcal/mol

### Na4PdPtH8
Space group C2/m (No. 12), 28 atoms in the conventional cell
Cell: a = 8.381 Å, b = 5.224 Å, c = 8.381 Å, β = 102.89 °
Na ×4 at 0.1271 0.5000 0.8751; neighbours 8 H at 2.47–2.49 Å
Na ×4 at 0.6229 0.5000 0.3750; neighbours 8 H at 2.47–2.49 Å
H ×8 at 0.1115 0.2787 0.6102; neighbours 1 Pd at 1.64 Å, 4 Na at 2.47–2.49 Å
H ×8 at 0.1102 0.7779 0.1117; neighbours 1 Pt at 1.64 Å, 4 Na at 2.47–2.49 Å
Pd ×2 at 0.0000 0.5000 0.5000; neighbours 4 H at 1.64 Å
Pt ×2 at 0.0000 0.0000 0.0000; neighbours 4 H at 1.64 Å
Volume 178.8 Å³ per formula unit, formation energy -101 kcal/mol

### Mg2SmH7
Space group P4_12_12 (No. 92), 40 atoms in the conventional cell
Cell: a = 6.153 Å, c = 9.250 Å
Sm ×4 at 0.7702 0.2298 0.7500; neighbours 12 H at 2.26–2.45 Å
Mg ×8 at 0.5300 0.2386 0.3994; neighbours 7 H at 1.90–2.09 Å
H ×8 at 0.5400 0.4746 0.6237; neighbours 1 Mg at 1.90 Å, 2 Sm at 2.27–2.38 Å
H ×8 at 0.5799 0.0647 0.5729; neighbours 2 Mg at 1.95–2.09 Å, 2 Sm at 2.26–2.36 Å
H ×8 at 0.8096 0.3437 0.4978; neighbours 2 Mg at 1.99–2.05 Å, 2 Sm at 2.43–2.45 Å
H ×4 at 0.2528 0.7472 0.7500; neighbours 4 Mg at 1.92–1.97 Å
Volume 87.6 Å³ per formula unit, formation energy -87 kcal/mol

### FeSnN2
Space group Pna2_1 (No. 33), 16 atoms in the conventional cell
Cell: a = 5.812 Å, b = 6.860 Å, c = 5.479 Å
Fe ×4 at 0.5814 0.3761 0.9946; neighbours 4 N at 2.05–2.10 Å
Sn ×4 at 0.5881 0.8761 0.9960; neighbours 4 N at 2.06 Å
N ×4 at 0.5753 0.8761 0.3737; neighbours 2 Sn at 2.06 Å, 2 Fe at 2.06–2.10 Å
N ×4 at 0.5760 0.3729 0.3767; neighbours 2 Fe at 2.05–2.09 Å, 2 Sn at 2.06 Å
Volume 54.6 Å³ per formula unit, formation energy 17 kcal/mol

### K2Te4O9
Space group P2_1/c (No. 14), 60 atoms in the conventional cell
Cell: a = 7.542 Å, b = 17.771 Å, c = 7.831 Å, β = 108.16 °
K ×4 at 0.3795 0.9099 0.3686; neighbours 7 O at 2.57–3.42 Å
K ×4 at 0.6561 0.7555 0.1250; neighbours 8 O at 2.66–3.24 Å
Te ×4 at 0.1203 0.7406 0.0480; neighbours 4 O at 1.85–2.41 Å
Te ×4 at 0.8630 0.9218 0.3508; neighbours 4 O at 1.82–2.25 Å
Te ×4 at 0.3302 0.9110 0.8338; neighbours 4 O at 1.85–2.41 Å
Te ×4 at 0.8939 0.9166 0.9063; neighbours 4 O at 1.84–2.12 Å
O ×4 at 0.2992 0.7990 0.9958; neighbours 2 Te at 1.85–2.41 Å, 2 K at 2.68–3.42 Å
O ×4 at 0.0571 0.8256 0.3501; neighbours 2 Te at 1.88–2.25 Å, 2 K at 2.82–3.24 Å
O ×4 at 0.7176 0.8550 0.4222; neighbours 1 Te at 1.82 Å, 3 K at 2.64–2.84 Å
O ×4 at 0.0658 0.9113 0.7382; neighbours 2 Te at 1.90–2.12 Å
O ×4 at 0.6627 0.0052 0.3273; neighbours 2 Te at 1.96–2.08 Å, 2 K at 2.82–2.92 Å
O ×4 at 0.3819 0.8414 0.6797; neighbours 2 Te at 1.85–2.41 Å, 2 K at 2.72–2.83 Å
O ×4 at 0.7562 0.9089 0.0964; neighbours 2 Te at 1.92–2.07 Å, 1 K at 2.86 Å
O ×4 at 0.1075 0.5566 0.5867; neighbours 1 Te at 1.84 Å, 1 K at 2.57 Å
O ×4 at 0.9082 0.6920 0.4187; neighbours 2 Te at 1.93–2.00 Å, 2 K at 2.73–3.00 Å
Volume 249.3 Å³ per formula unit, formation energy -482 kcal/mol

### Rb3EuF6
Space group I4/mmm (No. 139), 20 atoms in the conventional cell
Cell: a = 7.102 Å, c = 9.597 Å
Rb ×4 at 0.0000 0.5000 0.2500; neighbours 8 F at 2.75–3.55 Å
Rb ×2 at 0.0000 0.0000 0.5000; neighbours 2 F at 2.55 Å
Eu ×2 at 0.0000 0.0000 0.0000; neighbours 6 F at 2.20–2.25 Å
F ×8 at 0.8094 0.5000 0.5000; neighbours 1 Eu at 2.20 Å, 2 Rb at 2.75 Å
F ×4 at 0.5000 0.5000 0.7340; neighbours 1 Eu at 2.25 Å, 5 Rb at 2.55–3.55 Å
Volume 242.0 Å³ per formula unit, formation energy -761 kcal/mol

* * *

## Relaxed crystal structures (±0.03 eV per atom)

### LiMnPO4
Space group Cc (No. 9), 28 atoms in the conventional cell
Cell: a = 8.565 Å, b = 5.037 Å, c = 8.441 Å, β = 107.43 °
Li ×4; neighbours 4 O at 1.95–2.00 Å
Mn ×4; neighbours 4 O at 2.06 Å
P ×4; neighbours 4 O at 1.54 Å
O ×4; neighbours 1 P at 1.54 Å, 1 Li at 2.00 Å, 1 Mn at 2.06 Å
O ×4; neighbours 1 P at 1.54 Å, 1 Li at 1.97 Å, 1 Mn at 2.06 Å
O ×4; neighbours 1 P at 1.54 Å, 1 Li at 1.95 Å, 1 Mn at 2.06 Å
O ×4; neighbours 1 P at 1.54 Å, 1 Li at 1.96 Å, 1 Mn at 2.06 Å
Volume 86.9 Å³ per formula unit, formation energy -17.86 eV per formula unit

---

### MgCu2Si2O6
Space group P2/m (No. 10), 11 atoms in the conventional cell
Cell: a = 5.786 Å, b = 2.993 Å, c = 7.445 Å, β = 101.05 °
Mg ×1; neighbours 6 O at 2.02–2.06 Å
Cu ×1; neighbours 2 O at 1.84 Å
Cu ×1; neighbours 2 O at 1.86 Å
Si ×2; neighbours 5 O at 1.64–1.84 Å, 1 Si at 2.66 Å
O ×2; neighbours 2 Si at 1.64–1.84 Å, 1 Cu at 1.84 Å
O ×2; neighbours 1 Si at 1.73 Å, 1 Cu at 1.86 Å, 2 Mg at 2.06 Å
O ×2; neighbours 2 Si at 1.72 Å, 1 Mg at 2.02 Å
Volume 126.5 Å³ per formula unit, formation energy -25.12 eV per formula unit